## Crystal structures (calculated, from a machine-learned potential, ±0.05 eV per atom)

### Pm3Y
Space group P6_3/mmc (No. 194), 8 atoms in the conventional cell
Cell: a = 7.254 Å, c = 5.805 Å
Pm ×6 at 0.3336 0.1668 0.7500; neighbours 4 Y at 3.58–3.63 Å, 8 Pm at 3.58–3.63 Å
Y ×2 at 0.6667 0.3333 0.2500; neighbours 12 Pm at 3.58–3.63 Å
Volume 132.3 Å³ per formula unit, formation energy 0.14 eV per formula unit

### K4S10O15
Space group Pbcn (No. 60), 116 atoms in the conventional cell
Cell: a = 20.127 Å, b = 8.761 Å, c = 11.846 Å
K ×8 at 0.2718 0.7526 0.4708; neighbours 8 O at 2.74–3.41 Å, 3 S at 3.38–3.99 Å
K ×8 at 0.3963 0.8915 0.1592; neighbours 10 O at 2.60–3.51 Å, 1 S at 3.71 Å
S ×8 at 0.0817 0.9365 0.9750; neighbours 2 S at 2.05–2.12 Å, 1 K at 3.38 Å
S ×8 at 0.0703 0.9754 0.1444; neighbours 2 S at 2.03 Å, 1 K at 3.71 Å
S ×8 at 0.1471 0.8678 0.2227; neighbours 2 S at 2.03–2.11 Å, 2 K at 3.56–3.99 Å
S ×8 at 0.0492 0.7063 0.9647; neighbours 3 O at 1.44 Å, 1 S at 2.12 Å
S ×8 at 0.2248 0.0302 0.2199; neighbours 3 O at 1.45 Å, 1 S at 2.11 Å
O ×8 at 0.9869 0.6947 0.0242; neighbours 1 S at 1.44 Å, 1 K at 2.94 Å
O ×8 at 0.1036 0.6211 0.0148; neighbours 1 S at 1.45 Å, 2 K at 2.64–2.79 Å
O ×8 at 0.0435 0.6891 0.8437; neighbours 1 S at 1.45 Å, 2 K at 2.60–3.05 Å
O ×8 at 0.1950 0.1806 0.2228; neighbours 1 S at 1.45 Å, 3 K at 2.71–3.41 Å
O ×8 at 0.2617 0.0007 0.1164; neighbours 1 S at 1.46 Å, 3 K at 2.77–2.92 Å
O ×8 at 0.2608 0.9917 0.3224; neighbours 1 S at 1.45 Å, 3 K at 2.74–3.45 Å
O ×8 at 0.1317 0.6289 0.3933; neighbours 3 K at 3.16–3.51 Å
O ×4 at 0.0000 0.6044 0.2500; neighbours 2 K at 3.00 Å
Volume 522.2 Å³ per formula unit, formation energy -28.77 eV per formula unit

### K2TlInI6
Space group Fm-3m (No. 225), 40 atoms in the conventional cell
Cell: a = 12.160 Å
K ×8 at 0.7500 0.7500 0.2500; neighbours 12 I at 4.30 Å
Tl ×4 at 0.0000 0.0000 0.0000; neighbours 6 I at 3.21 Å
In ×4 at 0.0000 0.0000 0.5000; neighbours 6 I at 2.87 Å
I ×24 at 0.2364 0.0000 0.5000; neighbours 1 In at 2.87 Å, 1 Tl at 3.21 Å, 4 K at 4.30 Å
Volume 449.5 Å³ per formula unit, formation energy -9.35 eV per formula unit

### TaSe2
Space group P6_3/m (No. 176), 156 atoms in the conventional cell
Cell: a = 12.436 Å, c = 25.159 Å
Ta ×6 at 0.4609 0.8455 0.2500; neighbours 6 Se at 2.59 Å
Ta ×12 at 0.7144 0.7838 0.9999; neighbours 6 Se at 2.53–2.69 Å
Ta ×12 at 0.8475 0.3637 0.9992; neighbours 6 Se at 2.47–2.71 Å
Ta ×6 at 0.1548 0.6150 0.7500; neighbours 6 Se at 2.59 Å
Ta ×6 at 0.9216 0.6906 0.7500; neighbours 6 Se at 2.59 Å
Ta ×6 at 0.0759 0.3085 0.7500; neighbours 6 Se at 2.59 Å
Ta ×2 at 0.0000 0.0000 0.5000; neighbours 6 Se at 2.63 Å
Ta ×2 at 0.0000 0.0000 0.2500; neighbours 6 Se at 2.59 Å
Se ×12 at 0.1970 0.4850 0.4371; neighbours 3 Ta at 2.47–2.71 Å
Se ×12 at 0.8759 0.8252 0.9295; neighbours 3 Ta at 2.53–2.63 Å
Se ×12 at 0.2816 0.7946 0.6839; neighbours 3 Ta at 2.59 Å
Se ×12 at 0.1028 0.7434 0.3163; neighbours 3 Ta at 2.59 Å
Se ×12 at 0.5889 0.0251 0.8159; neighbours 3 Ta at 2.59 Å
Se ×12 at 0.5641 0.5932 0.5619; neighbours 3 Ta at 2.50–2.69 Å
Se ×4 at 0.3333 0.6667 0.3163; neighbours 3 Ta at 2.59 Å
Se ×4 at 0.3333 0.6667 0.5620; neighbours 3 Ta at 2.62 Å
Se ×12 at 0.0514 0.8714 0.8154; neighbours 3 Ta at 2.59 Å
Se ×12 at 0.7489 0.6465 0.4315; neighbours 3 Ta at 2.50–2.62 Å
Volume 64.8 Å³ per formula unit, formation energy -2.82 eV per formula unit

### KN3
Space group P-1 (No. 2), 4 atoms in the conventional cell
Cell: a = 3.763 Å, b = 4.256 Å, c = 6.218 Å, α = 96.00 °, β = 90.67 °, γ = 90.02 °
K ×1 at 0.5000 0.5000 0.0000; neighbours 6 N at 2.84–3.09 Å
N ×2 at 0.4985 0.1133 0.5505; neighbours 1 N at 1.09 Å, 1 K at 3.09 Å
N ×1 at 0.0000 0.0000 0.0000; neighbours 4 K at 2.84 Å
Volume 99.0 Å³ per formula unit, formation energy 2.98 eV per formula unit

### CaBiSnO5
Space group P2_1/c (No. 14), 64 atoms in the conventional cell
Cell: a = 5.432 Å, b = 15.292 Å, c = 10.510 Å, β = 91.08 °
Ca ×4 at 0.5423 0.4273 0.3718; neighbours 7 O at 2.29–2.48 Å
Ca ×4 at 0.0356 0.4272 0.1310; neighbours 7 O at 2.27–2.49 Å
Sn ×4 at 0.0314 0.5662 0.3805; neighbours 6 O at 2.02–2.14 Å
Sn ×4 at 0.4557 0.4329 0.8778; neighbours 6 O at 2.01–2.34 Å
Bi ×4 at 0.9708 0.2482 0.8576; neighbours 6 O at 2.09–2.20 Å
Bi ×4 at 0.5339 0.7452 0.3391; neighbours 5 O at 2.15–2.85 Å
O ×4 at 0.9052 0.6785 0.2958; neighbours 1 Sn at 2.05 Å, 2 Bi at 2.09–2.31 Å
O ×4 at 0.2260 0.0259 0.9960; neighbours 2 Sn at 2.02–2.13 Å, 2 Ca at 2.29–2.39 Å
O ×4 at 0.2782 0.9788 0.4999; neighbours 2 Sn at 2.04–2.11 Å, 2 Ca at 2.31–2.40 Å
O ×4 at 0.2591 0.1707 0.7825; neighbours 2 Bi at 2.13–2.15 Å, 2 Ca at 2.33–2.49 Å
O ×4 at 0.2373 0.8284 0.2739; neighbours 2 Bi at 2.12–2.16 Å, 2 Ca at 2.35–2.48 Å
O ×4 at 0.6106 0.3130 0.8410; neighbours 1 Sn at 2.06 Å, 2 Bi at 2.20–2.22 Å
O ×4 at 0.7879 0.5149 0.2467; neighbours 2 Sn at 2.01–2.07 Å, 2 Ca at 2.27–2.32 Å
O ×4 at 0.1775 0.8372 0.0086; neighbours 1 Bi at 2.09 Å, 1 Sn at 2.14 Å, 1 Ca at 2.39 Å
O ×4 at 0.2972 0.9728 0.7600; neighbours 2 Sn at 2.03–2.08 Å, 2 Ca at 2.33–2.47 Å
O ×4 at 0.8180 0.6656 0.0299; neighbours 2 Bi at 2.10–2.85 Å, 1 Sn at 2.34 Å, 1 Ca at 2.36 Å
Volume 109.1 Å³ per formula unit, formation energy -15.33 eV per formula unit

### SrGaSiH
Space group P3m1 (No. 156), 4 atoms in the conventional cell
Cell: a = 4.157 Å, c = 4.922 Å
Sr ×1 at 0.6667 0.3333 0.9994; neighbours 3 H at 2.45 Å, 6 Si at 3.24–3.64 Å
Ga ×1 at 0.3333 0.6667 0.5502; neighbours 1 H at 1.74 Å, 3 Si at 2.46 Å
Si ×1 at 0.0000 0.0000 0.4430; neighbours 3 Ga at 2.46 Å, 6 Sr at 3.24–3.64 Å
H ×1 at 0.3333 0.6667 0.9043; neighbours 1 Ga at 1.74 Å, 3 Sr at 2.45 Å
Volume 73.7 Å³ per formula unit, formation energy -1.90 eV per formula unit

### Li7CoMn4O12
Space group P-1 (No. 2), 24 atoms in the conventional cell
Cell: a = 2.961 Å, b = 4.963 Å, c = 14.246 Å, α = 87.42 °, β = 86.65 °, γ = 86.39 °
Li ×1 at 0.0000 0.5000 0.5000; neighbours 6 O at 2.09–2.17 Å
Li ×2 at 0.4742 0.3343 0.1569; neighbours 6 O at 1.93–2.26 Å
Li ×2 at 0.0015 0.1527 0.8436; neighbours 6 O at 2.04–2.33 Å
Li ×1 at 0.5000 0.0000 0.5000; neighbours 6 O at 2.09–2.17 Å
Li ×1 at 0.5000 0.0000 0.0000; neighbours 6 O at 1.99–2.20 Å
Mn ×2 at 0.0100 0.8309 0.6698; neighbours 6 O at 1.91–2.23 Å, 2 Mn at 2.81 Å
Mn ×2 at 0.4899 0.6687 0.3303; neighbours 6 O at 1.91–2.23 Å, 2 Mn at 2.81 Å
Co ×1 at 0.0000 0.5000 0.0000; neighbours 6 O at 1.78–1.96 Å
O ×2 at 0.4777 0.6564 0.5905; neighbours 3 Mn at 1.92–2.23 Å, 3 Li at 2.09–2.17 Å
O ×2 at 0.9623 0.4959 0.2539; neighbours 3 Mn at 1.91–2.19 Å, 3 Li at 2.13–2.26 Å
O ×2 at 0.5297 0.3531 0.9291; neighbours 4 Li at 1.93–2.33 Å, 2 Co at 1.94–1.96 Å
O ×2 at 0.9782 0.1553 0.5908; neighbours 3 Mn at 1.92–2.23 Å, 3 Li at 2.09–2.17 Å
O ×2 at 0.4606 0.9936 0.2518; neighbours 3 Mn at 1.92–2.22 Å, 3 Li at 2.12–2.16 Å
O ×2 at 0.9979 0.7978 0.9250; neighbours 1 Co at 1.78 Å, 5 Li at 1.99–2.20 Å
Volume 208.4 Å³ per formula unit, formation energy -47.96 eV per formula unit